# Polymorphs of MgCu3VS4 (calculated, from a machine-learned potential, ±1.4 kcal/mol)

a) P-43m, 165.3 Å³ per formula unit, relative energy 0.0 kcal/mol
   Mg: 4 S at 2.45 Å
   V: 4 S at 2.30 Å
   Cu: 4 S at 2.35 Å
   S: 1 V at 2.30 Å, 3 Cu at 2.35 Å, 1 Mg at 2.45 Å

b) P-42m, 173.3 Å³ per formula unit, relative energy 6.6 kcal/mol
   Mg: 4 S at 2.46 Å
   V: 4 S at 2.31 Å
   Cu: 4 S at 2.39 Å
   Cu: 4 S at 2.37 Å
   S: 1 V at 2.31 Å, 3 Cu at 2.37–2.39 Å, 1 Mg at 2.46 Å